MgCoMn3O8 polymorphs (computed, machine-learned potential, ±8 kJ/mol)

1) Cm, 135.7 Å³ per formula unit, energy above the lowest 0.0 kJ/mol; a = 9.892 Å, b = 5.713 Å, c = 5.696 Å, β = 122.5 °
   Mg: 4 O at 1.92–1.99 Å
   Mn: 6 O at 1.86–2.17 Å, 0 to 1 Mn at 2.79 Å
   Co: 6 O at 1.90–1.96 Å
   O: 2 to 3 Mn at 1.86–2.17 Å, 0 to 1 Co at 1.90–1.96 Å, 0 to 1 Mg at 1.92–1.99 Å
2) C2/m, 135.2 Å³ per formula unit, energy above the lowest 11.7 kJ/mol; a = 10.009 Å, b = 5.693 Å, c = 5.569 Å, β = 121.5 °
   Mg: 6 O at 2.02–2.08 Å
   Mn: 6 O at 1.89–2.26 Å
   Co: 6 O at 1.91–1.93 Å
   O: 2 to 3 Mn at 1.89–2.26 Å, 0 to 1 Mg at 2.02–2.08 Å, 0 to 1 Co at 1.91–1.93 Å
3) C2/m, 137.1 Å³ per formula unit, energy above the lowest 10.1 kJ/mol; a = 10.052 Å, b = 5.613 Å, c = 5.771 Å, β = 122.7 °
   Mg: 6 O at 2.07–2.12 Å
   Mn: 6 O at 1.89–2.18 Å, 0 to 2 Mn at 2.81 Å
   Co: 6 O at 1.91–1.93 Å
   O: 0 to 1 Co at 1.91–1.93 Å, 2 to 3 Mn at 1.89–2.18 Å, 0 to 1 Mg at 2.07–2.12 Å
4) R-3m, 140.3 Å³ per formula unit, energy above the lowest 10.1 kJ/mol; a = 5.755 Å, c = 14.681 Å
   Mg: 6 O at 2.09 Å
   Mn: 6 O at 1.90–1.93 Å
   Co: 6 O at 2.07 Å
   O: 2 to 3 Mn at 1.90–1.93 Å, 0 to 1 Co at 2.07 Å, 0 to 1 Mg at 2.09 Å

---

Crystal structures (±0.03 eV per atom)

### Li9Co5Mn2O16
Space group P2/m (No. 10), 32 atoms in the conventional cell
Cell: a = 9.573 Å, b = 2.820 Å, c = 9.759 Å, β = 100.07 °
Li ×2 at 0.7528 0.5000 0.1312
Li ×2 at 0.2892 0.5000 0.3914
Li ×2 at 0.7279 0.0000 0.3775
Li ×2 at 0.7507 0.0000 0.8657
Li ×1 at 0.5000 0.0000 0.5000
Mn ×1 at 0.5000 0.0000 0.0000
Mn ×1 at 0.0000 0.5000 0.5000
Co ×2 at 0.0043 0.0000 0.2496
Co ×2 at 0.4992 0.5000 0.7462
Co ×1 at 0.0000 0.5000 0.0000
O ×2 at 0.6118 0.5000 0.9426
O ×2 at 0.1090 0.5000 0.1838
O ×2 at 0.6198 0.5000 0.4234
O ×2 at 0.6112 0.0000 0.1800
O ×2 at 0.1098 0.0000 0.4390
O ×2 at 0.6126 0.0000 0.6977
O ×2 at 0.1033 0.5000 0.6847
O ×2 at 0.1056 0.0000 0.9325
Volume 259.4 Å³ per formula unit, formation energy -59.38 eV per formula unit

---

### Li7Co3Mn2O12
Space group P2/m (No. 10), 24 atoms in the conventional cell
Cell: a = 4.839 Å, b = 8.476 Å, c = 4.952 Å, β = 108.90 °
Li ×1 at 0.5000 0.0000 0.0000
Li ×2 at 0.0000 0.8291 0.0000
Li ×2 at 0.5000 0.6485 0.0000
Li ×1 at 0.0000 0.5000 0.0000
Li ×1 at 0.5000 0.5000 0.5000
Mn ×2 at 0.5000 0.1742 0.5000
Co ×1 at 0.0000 0.0000 0.5000
Co ×2 at 0.0000 0.6639 0.5000
O ×4 at 0.7575 0.1643 0.2805
O ×2 at 0.2608 0.0000 0.2789
O ×4 at 0.2553 0.6788 0.2724
O ×2 at 0.7797 0.5000 0.2726
Volume 192.2 Å³ per formula unit, formation energy -47.00 eV per formula unit

---

MgCo2Mn2O8 polymorphs (±2 kcal/mol)

A) C2/m, 126.7 Å³ per formula unit, energy above the lowest 17.3 kcal/mol; a = 9.516 Å, b = 5.745 Å, c = 5.606 Å, β = 124.2 °
   Mg (0.000, 0.000, 0.500): 6 O at 2.05–2.10 Å
   Mn (0.500, 0.000, 0.000): 6 O at 1.90–1.92 Å, 2 Mn at 2.80 Å
   Mn (0.500, 0.000, 0.500): 6 O at 1.89–1.90 Å, 2 Mn at 2.80 Å
   Co (0.250, 0.750, 0.000): 6 O at 1.90 Å
   O (0.259, 0.000, 0.788): 1 Mn at 1.90 Å, 2 Co at 1.90 Å, 1 Mg at 2.05 Å
   O (0.262, 0.000, 0.236): 1 Mn at 1.89 Å, 2 Co at 1.91 Å
   O (0.491, 0.226, 0.244): 2 Mn at 1.90–1.92 Å, 1 Co at 1.90 Å, 1 Mg at 2.10 Å

B) C2/m, 127.1 Å³ per formula unit, energy above the lowest 17.2 kcal/mol; a = 9.559 Å, b = 5.698 Å, c = 5.562 Å, β = 123.0 °
   Mg (0.000, 0.000, 0.500): 6 O at 2.07 Å
   Mn (0.750, 0.250, 0.000): 6 O at 1.89–1.91 Å
   Co (0.500, 0.000, 0.000): 6 O at 1.92–1.94 Å
   Co (0.500, 0.000, 0.500): 6 O at 1.90–1.93 Å
   O (0.485, 0.772, 0.239): 1 Mn at 1.89 Å, 2 Co at 1.90–1.92 Å, 1 Mg at 2.07 Å
   O (0.761, 0.500, 0.237): 2 Mn at 1.91 Å, 1 Co at 1.93 Å
   O (0.758, 0.500, 0.782): 2 Mn at 1.90 Å, 1 Co at 1.94 Å, 1 Mg at 2.09 Å

C) Imm2, 130.9 Å³ per formula unit, energy above the lowest 0.0 kcal/mol; a = 5.712 Å, b = 5.715 Å, c = 8.016 Å
   Mg (0.000, 0.000, 0.912): 4 O at 1.93 Å
   Mn (0.000, 0.755, 0.535): 6 O at 1.86–1.94 Å, 1 Mn at 2.80 Å
   Co (0.747, 0.500, 0.791): 6 O at 1.89–1.94 Å
   O (0.000, 0.722, 0.775): 2 Co at 1.93 Å, 1 Mn at 1.93 Å, 1 Mg at 1.93 Å
   O (0.223, 0.500, 0.550): 1 Mg at 1.93 Å, 1 Co at 1.94 Å, 2 Mn at 1.94 Å
   O (0.720, 0.500, 0.027): 2 Mn at 1.88 Å, 1 Co at 1.90 Å
   O (0.500, 0.719, 0.804): 1 Mn at 1.86 Å, 2 Co at 1.89 Å